# Solid-state reactions, energies at 0 K (calculated, from a machine-learned potential)

6 ZnS + Hf3N4 ⟶ 2 Zn3N2 + 3 HfS2   811 ± 60 kJ/mol
3 Na2S + Ga2Se3 ⟶ 3 Na2Se + Ga2S3   -47 ± 40 kJ/mol
2 CaS + HfSe2 ⟶ 2 CaSe + HfS2   -13 ± 20 kJ/mol
Li2S + SrF2 ⟶ 2 LiF + SrS   -40 ± 13 kJ/mol

# Li10Zn7P8S32 polymorphs (±7 meV/atom)

A) P2_1, 1173.9 Å³ per formula unit, relative energy 0 meV/atom
   Li: 4 S at 2.34–2.65 Å
   Zn: 4 S at 2.32–2.38 Å
   P: 4 S at 2.00–2.08 Å
   S: 1 P at 2.00–2.08 Å, 1 to 3 Li at 2.34–2.65 Å, 0 to 1 Zn at 2.32–2.38 Å
B) P1, 1175.6 Å³ per formula unit, relative energy 2 meV/atom
   Li: 4 S at 2.33–2.61 Å
   Zn: 4 S at 2.30–2.38 Å
   P: 4 S at 1.99–2.09 Å
   S: 1 P at 1.99–2.09 Å, 0 to 1 Zn at 2.30–2.38 Å, 1 to 3 Li at 2.33–2.61 Å
C) P1, 1175.8 Å³ per formula unit, relative energy 1 meV/atom
   Li: 4 S at 2.33–2.63 Å
   Zn: 4 S at 2.31–2.37 Å
   P: 4 S at 1.99–2.10 Å
   S: 1 P at 1.99–2.10 Å, 0 to 1 Zn at 2.31–2.37 Å, 1 to 3 Li at 2.33–2.63 Å